## Crystal structures (computed, ±0.03 eV per atom)

### CeMoBO6
Space group P2_1/c (No. 14), 36 atoms in the conventional cell
Cell: a = 10.205 Å, b = 4.112 Å, c = 11.887 Å, β = 116.09 °
Ce ×4 at 0.6965 0.2181 0.5291; neighbours 10 O at 2.41–2.94 Å
B ×4 at 0.5023 0.8361 0.8090; neighbours 3 O at 1.33–1.39 Å
Mo ×4 at 0.8542 0.8111 0.8191; neighbours 5 O at 1.75–2.38 Å
O ×4 at 0.0416 0.7671 0.3914; neighbours 1 Mo at 1.75 Å, 1 Ce at 2.41 Å
O ×4 at 0.7648 0.7724 0.4157; neighbours 1 Mo at 1.79 Å, 2 Ce at 2.55–2.89 Å
O ×4 at 0.7562 0.7778 0.1520; neighbours 1 Mo at 1.83 Å, 2 Ce at 2.43–2.45 Å
O ×4 at 0.4688 0.6635 0.6994; neighbours 2 B at 1.39 Å, 1 Ce at 2.54 Å
O ×4 at 0.1617 0.7348 0.6958; neighbours 2 Mo at 1.75–2.38 Å, 1 Ce at 2.94 Å
O ×4 at 0.4963 0.2702 0.0851; neighbours 1 B at 1.33 Å, 3 Ce at 2.41–2.92 Å
Volume 112.0 Å³ per formula unit, formation energy -25.27 eV per formula unit

### Mg30BiTiO32
Space group C2/m (No. 12), 128 atoms in the conventional cell
Cell: a = 11.972 Å, b = 12.088 Å, c = 8.482 Å, β = 90.11 °
Mg ×4 at 0.2500 0.7500 0.5000; neighbours 6 O at 1.90–2.16 Å
Mg ×2 at 0.0000 0.0000 0.0000; neighbours 6 O at 2.03–2.13 Å
Mg ×4 at 0.7500 0.2500 0.0000; neighbours 6 O at 2.08–2.12 Å
Mg ×2 at 0.0000 0.5000 0.0000; neighbours 6 O at 1.93–2.15 Å
Mg ×4 at 0.7499 0.5000 0.5003; neighbours 6 O at 2.10–2.25 Å
Mg ×4 at 0.0000 0.2438 0.5000; neighbours 6 O at 2.08–2.13 Å
Mg ×4 at 0.7504 0.5000 0.0002; neighbours 6 O at 2.12–2.14 Å
Mg ×4 at 0.0000 0.2486 0.0000; neighbours 6 O at 2.11–2.13 Å
Mg ×8 at 0.6252 0.3756 0.2480; neighbours 6 O at 2.10–2.14 Å
Mg ×8 at 0.3749 0.6244 0.2479; neighbours 6 O at 2.10–2.14 Å
Mg ×8 at 0.8729 0.6289 0.2452; neighbours 6 O at 2.07–2.20 Å
Mg ×8 at 0.1277 0.3708 0.2443; neighbours 6 O at 2.07–2.17 Å
Ti ×2 at 0.5000 0.5000 0.5000; neighbours 6 O at 2.13–2.21 Å
Bi ×2 at 0.0000 0.5000 0.5000; neighbours 6 O at 2.31–2.36 Å
O ×4 at 0.5002 0.5000 0.2397; neighbours 5 Mg at 2.03–2.12 Å, 1 Ti at 2.21 Å
O ×8 at 0.7503 0.2502 0.2448; neighbours 6 Mg at 2.07–2.16 Å
O ×4 at 0.0022 0.5000 0.2278; neighbours 5 Mg at 1.93–2.20 Å, 1 Bi at 2.31 Å
O ×4 at 0.7520 0.5000 0.2519; neighbours 6 Mg at 2.11–2.14 Å
O ×8 at 0.9999 0.2487 0.2486; neighbours 6 Mg at 2.11–2.13 Å
O ×4 at 0.2488 0.5000 0.2513; neighbours 6 Mg at 2.11–2.13 Å
O ×8 at 0.6268 0.3767 0.5000; neighbours 5 Mg at 2.10–2.14 Å, 1 Ti at 2.13 Å
O ×8 at 0.8681 0.6445 0.5023; neighbours 5 Mg at 1.90–2.25 Å, 1 Bi at 2.36 Å
O ×8 at 0.6259 0.3754 0.0001; neighbours 6 Mg at 2.10–2.13 Å
O ×8 at 0.8737 0.6268 0.0005; neighbours 6 Mg at 2.08–2.15 Å
Volume 613.7 Å³ per formula unit, formation energy -187.60 eV per formula unit

### InBiO3
Space group Pna2_1 (No. 33), 20 atoms in the conventional cell
Cell: a = 5.950 Å, b = 5.569 Å, c = 8.351 Å
In ×4 at 0.0041 0.4977 0.4839; neighbours 6 O at 2.12–2.26 Å
Bi ×4 at 0.4380 0.4946 0.2048; neighbours 6 O at 2.17–2.83 Å
O ×4 at 0.3001 0.3072 0.5603; neighbours 2 In at 2.15–2.18 Å, 2 Bi at 2.26–2.55 Å
O ×4 at 0.9580 0.6121 0.7419; neighbours 2 In at 2.12–2.26 Å, 2 Bi at 2.24–2.45 Å
O ×4 at 0.6697 0.6618 0.4794; neighbours 2 In at 2.14–2.19 Å, 2 Bi at 2.17–2.83 Å
Volume 69.2 Å³ per formula unit, formation energy -7.63 eV per formula unit